## Relaxed crystal structure (computed, ±0.03 eV per atom)

Mg3Co2O7
Space group Cmc2_1 (No. 36), 48 atoms in the conventional cell
Cell: a = 17.280 Å, b = 4.910 Å, c = 5.138 Å
Mg ×4; neighbours 6 O at 2.01–2.28 Å
Mg ×8; neighbours 6 O at 1.98–2.29 Å
Co ×8; neighbours 6 O at 1.85–1.90 Å
O ×8; neighbours 1 Co at 1.85 Å, 3 Mg at 1.98–2.02 Å
O ×8; neighbours 2 Co at 1.88–1.90 Å, 2 Mg at 2.02–2.17 Å
O ×8; neighbours 2 Co at 1.88–1.90 Å, 3 Mg at 2.04–2.29 Å
O ×4; neighbours 2 Co at 1.89 Å, 2 Mg at 2.01–2.08 Å
Volume 109.0 Å³ per formula unit, formation energy −23.53 eV per formula unit